Relaxed crystal structures (computed, ±0.03 eV/atom)

Li2VP2O7
Space group P2_1/c (No. 14), 48 atoms in the conventional cell
Cell: a = 5.039 Å, b = 13.678 Å, c = 9.034 Å, β = 121.79 °
Li ×4 at 0.9550 0.5965 0.6432; neighbours 4 O at 1.95–2.17 Å
Li ×4 at 0.4199 0.1932 0.6697; neighbours 4 O at 1.86–2.00 Å
V ×4 at 0.9960 0.8394 0.7763; neighbours 5 O at 2.09–2.18 Å
P ×4 at 0.2785 0.8270 0.5332; neighbours 4 O at 1.52–1.59 Å
P ×4 at 0.5135 0.4763 0.7219; neighbours 4 O at 1.49–1.63 Å
O ×4 at 0.3110 0.9410 0.5752; neighbours 2 P at 1.59–1.63 Å
O ×4 at 0.5797 0.7957 0.5464; neighbours 1 P at 1.52 Å, 1 Li at 1.96 Å, 1 V at 2.12 Å
O ×4 at 0.2346 0.7767 0.6684; neighbours 1 P at 1.52 Å, 1 Li at 1.95 Å, 1 V at 2.09 Å
O ×4 at 0.0048 0.1877 0.6495; neighbours 1 P at 1.52 Å, 2 Li at 2.00–2.17 Å, 1 V at 2.18 Å
O ×4 at 0.2554 0.4015 0.6178; neighbours 1 P at 1.53 Å, 1 Li at 2.01 Å, 1 V at 2.13 Å
O ×4 at 0.7698 0.4723 0.6798; neighbours 1 P at 1.53 Å, 1 Li at 2.05 Å, 1 V at 2.09 Å
O ×4 at 0.3912 0.5762 0.7185; neighbours 1 P at 1.49 Å, 2 Li at 1.86–1.95 Å
Volume 132.3 Å³ per formula unit, formation energy -2.534 eV/atom

Li6V3P8O29
Space group Cc (No. 9), 184 atoms in the conventional cell
Cell: a = 16.663 Å, b = 9.667 Å, c = 13.904 Å, β = 91.57 °
Li ×4 at 0.9037 0.1295 0.5496; neighbours 4 O at 1.89–2.35 Å
Li ×4 at 0.8396 0.5061 0.3936; neighbours 4 O at 1.85–2.23 Å
Li ×4 at 0.3424 0.4316 0.4369; neighbours 4 O at 1.88–2.02 Å
Li ×4 at 0.6536 0.4394 0.0638; neighbours 4 O at 1.89–2.17 Å
Li ×4 at 0.1177 0.2275 0.9598; neighbours 4 O at 1.84–2.23 Å
Li ×4 at 0.0472 0.2674 0.4364; neighbours 4 O at 1.92–2.27 Å
V ×4 at 0.9951 0.5577 0.7474; neighbours 6 O at 1.78–2.00 Å
V ×4 at 0.2808 0.2888 0.2565; neighbours 6 O at 1.76–2.03 Å
V ×4 at 0.7165 0.7143 0.7435; neighbours 6 O at 1.73–2.01 Å
P ×4 at 0.9585 0.2619 0.8364; neighbours 4 O at 1.46–1.60 Å
P ×4 at 0.8870 0.2108 0.3351; neighbours 4 O at 1.48–1.58 Å
P ×4 at 0.8273 0.5155 0.1311; neighbours 4 O at 1.48–1.60 Å
P ×4 at 0.3416 0.4213 0.6526; neighbours 4 O at 1.48–1.59 Å
P ×4 at 0.6630 0.4377 0.8478; neighbours 4 O at 1.49–1.60 Å
P ×4 at 0.1103 0.2037 0.1695; neighbours 4 O at 1.48–1.58 Å
P ×4 at 0.1659 0.4874 0.8707; neighbours 4 O at 1.48–1.61 Å
P ×4 at 0.0394 0.2708 0.6518; neighbours 4 O at 1.49–1.59 Å
O ×4 at 0.9862 0.2065 0.7339; neighbours 2 P at 1.59 Å
O ×4 at 0.9972 0.2414 0.5581; neighbours 1 P at 1.49 Å, 2 Li at 1.90–1.92 Å
O ×4 at 0.9606 0.3035 0.3446; neighbours 1 P at 1.52 Å, 1 Li at 1.93 Å, 1 V at 2.00 Å
O ×4 at 0.8998 0.1276 0.2387; neighbours 2 P at 1.58 Å
O ×4 at 0.9475 0.4197 0.8296; neighbours 1 P at 1.54 Å, 1 V at 1.94 Å, 1 Li at 2.15 Å
O ×4 at 0.8726 0.2031 0.8428; neighbours 1 P at 1.54 Å, 1 V at 1.92 Å, 1 Li at 1.92 Å
O ×4 at 0.9035 0.4382 0.1780; neighbours 1 P at 1.60 Å, 1 V at 1.78 Å
O ×4 at 0.8323 0.3359 0.6702; neighbours 1 P at 1.54 Å, 1 V at 1.92 Å
O ×4 at 0.8133 0.3047 0.3213; neighbours 1 P at 1.54 Å, 1 V at 1.93 Å, 1 Li at 2.23 Å
O ×4 at 0.8291 0.5081 0.0250; neighbours 1 P at 1.48 Å, 1 Li at 1.85 Å
O ×4 at 0.7460 0.3751 0.8308; neighbours 1 P at 1.53 Å, 1 V at 1.99 Å, 1 Li at 2.11 Å
O ×4 at 0.7517 0.4441 0.1702; neighbours 1 P at 1.55 Å, 1 V at 1.94 Å, 1 Li at 2.17 Å
O ×4 at 0.3869 0.4241 0.5623; neighbours 1 P at 1.48 Å, 2 Li at 1.88–2.01 Å
O ×4 at 0.3797 0.3864 0.9167; neighbours 1 P at 1.48 Å, 2 Li at 1.89 Å
O ×4 at 0.6689 0.4054 0.3453; neighbours 1 P at 1.52 Å, 1 V at 2.01 Å, 1 Li at 2.23 Å
O ×4 at 0.3214 0.4287 0.1777; neighbours 1 P at 1.53 Å, 1 V at 1.88 Å, 1 Li at 2.35 Å
O ×4 at 0.1221 0.8747 0.5795; neighbours 1 P at 1.48 Å, 2 Li at 1.89–1.93 Å
O ×4 at 0.6048 0.3984 0.7581; neighbours 2 P at 1.58–1.60 Å
O ×4 at 0.2697 0.3257 0.6499; neighbours 1 P at 1.51 Å, 1 V at 1.92 Å
O ×4 at 0.2394 0.4200 0.3576; neighbours 1 P at 1.53 Å, 1 Li at 2.02 Å, 1 V at 2.03 Å
O ×4 at 0.1868 0.2910 0.1949; neighbours 1 P at 1.56 Å, 1 V at 1.76 Å
O ×4 at 0.6250 0.6180 0.4358; neighbours 1 P at 1.49 Å, 2 Li at 1.91–1.94 Å
O ×4 at 0.1207 0.1981 0.6569; neighbours 1 P at 1.53 Å, 1 Li at 1.94 Å, 1 V at 1.98 Å
O ×4 at 0.1772 0.3602 0.7976; neighbours 1 P at 1.61 Å, 1 V at 1.73 Å
O ×4 at 0.1596 0.4226 0.9665; neighbours 1 P at 1.48 Å, 1 Li at 2.01 Å
O ×4 at 0.0902 0.4343 0.3349; neighbours 1 P at 1.54 Å, 1 V at 1.97 Å, 1 Li at 2.27 Å
O ×4 at 0.0387 0.2966 0.1696; neighbours 1 P at 1.49 Å, 1 V at 1.93 Å
O ×4 at 0.0136 0.2133 0.9125; neighbours 1 P at 1.46 Å, 1 Li at 1.84 Å
O ×4 at 0.0484 0.4245 0.6740; neighbours 1 P at 1.52 Å, 1 V at 1.88 Å
Volume 559.7 Å³ per formula unit, formation energy -2.533 eV/atom

Li4V3P8O29
Space group P1 (No. 1), 88 atoms in the conventional cell
Cell: a = 9.510 Å, b = 9.511 Å, c = 14.182 Å, α = 87.38 °, β = 87.75 °, γ = 60.48 °
Li: neighbours 3 to 4 O at 1.83–2.43 Å
V: neighbours 6 O at 1.75–2.05 Å
P: neighbours 4 O at 1.46–1.61 Å
O: neighbours 1 to 2 P at 1.46–1.61 Å, 0 to 2 Li at 1.83–2.43 Å, 0 to 1 V at 1.75–2.05 Å
Volume 557.4 Å³ per formula unit, formation energy -2.420 eV/atom

Li5V4P6O24
Space group Pc (No. 7), 78 atoms in the conventional cell
Cell: a = 8.580 Å, b = 8.574 Å, c = 14.540 Å, β = 125.26 °
Li ×2 at 0.3334 0.4527 0.2413; neighbours 5 O at 1.94–2.37 Å
Li ×2 at 0.0348 0.5270 0.8213; neighbours 4 O at 1.90–1.98 Å
Li ×2 at 0.9736 0.0260 0.6782; neighbours 4 O at 1.91–1.99 Å
Li ×2 at 0.6993 0.9448 0.2638; neighbours 4 O at 1.90–2.06 Å
Li ×2 at 0.6258 0.3220 0.1997; neighbours 5 O at 1.91–2.40 Å
V ×2 at 0.3680 0.7855 0.1171; neighbours 6 O at 1.81–1.99 Å
V ×2 at 0.8628 0.7085 0.6101; neighbours 6 O at 1.89–2.05 Å
V ×2 at 0.1359 0.2133 0.8851; neighbours 6 O at 1.91–2.07 Å
V ×2 at 0.6357 0.2753 0.3892; neighbours 6 O at 1.89–2.09 Å
P ×2 at 0.5394 0.9921 0.5080; neighbours 4 O at 1.51–1.54 Å
P ×2 at 0.2446 0.1327 0.1436; neighbours 4 O at 1.50–1.56 Å
P ×2 at 0.9619 0.8538 0.8542; neighbours 4 O at 1.50–1.54 Å
P ×2 at 0.0455 0.3559 0.6461; neighbours 4 O at 1.50–1.55 Å
P ×2 at 0.7447 0.6311 0.3483; neighbours 4 O at 1.51–1.54 Å
P ×2 at 0.4550 0.5056 0.9936; neighbours 4 O at 1.51–1.56 Å
O ×2 at 0.6225 0.5982 0.5763; neighbours 1 P at 1.52 Å, 1 Li at 1.91 Å, 1 V at 2.05 Å
O ×2 at 0.4720 0.4231 0.4041; neighbours 1 P at 1.52 Å, 1 Li at 1.96 Å, 1 V at 1.99 Å
O ×2 at 0.2307 0.6406 0.1514; neighbours 1 P at 1.55 Å, 1 Li at 1.94 Å, 1 V at 1.96 Å
O ×2 at 0.9077 0.3537 0.8344; neighbours 1 P at 1.53 Å, 1 Li at 1.92 Å, 1 V at 2.04 Å
O ×2 at 0.5424 0.1131 0.4332; neighbours 1 P at 1.51 Å, 1 V at 1.89 Å
O ×2 at 0.1613 0.1677 0.0221; neighbours 1 P at 1.50 Å, 1 V at 1.92 Å
O ×2 at 0.3101 0.9593 0.1702; neighbours 1 P at 1.56 Å, 1 V at 1.87 Å
O ×2 at 0.9194 0.7266 0.7674; neighbours 1 P at 1.54 Å, 2 Li at 1.90–2.15 Å, 1 V at 2.05 Å
O ×2 at 0.7341 0.9078 0.5728; neighbours 1 P at 1.54 Å, 1 V at 1.93 Å, 1 Li at 1.99 Å
O ×2 at 0.9731 0.0143 0.8117; neighbours 1 P at 1.53 Å, 2 Li at 1.95–2.06 Å, 1 V at 2.07 Å
O ×2 at 0.1394 0.8120 0.9669; neighbours 1 P at 1.50 Å, 1 V at 1.93 Å
O ×2 at 0.4143 0.2443 0.2189; neighbours 1 P at 1.55 Å, 2 Li at 2.01–2.10 Å, 1 V at 2.09 Å
O ×2 at 0.5943 0.7558 0.2732; neighbours 1 P at 1.54 Å, 1 Li at 1.90 Å, 1 V at 1.97 Å
O ×2 at 0.8728 0.3182 0.5306; neighbours 1 P at 1.50 Å, 1 V at 1.92 Å
O ×2 at 0.0373 0.5208 0.6858; neighbours 1 P at 1.54 Å, 2 Li at 1.98–2.19 Å, 1 V at 2.03 Å
O ×2 at 0.2640 0.4237 0.9349; neighbours 1 P at 1.51 Å, 1 Li at 1.91 Å, 1 V at 2.02 Å
O ×2 at 0.0647 0.2345 0.7289; neighbours 1 P at 1.53 Å, 1 Li at 1.92 Å, 1 V at 1.99 Å
O ×2 at 0.6596 0.4656 0.3108; neighbours 1 P at 1.54 Å, 2 Li at 1.91–2.37 Å, 1 V at 2.07 Å
O ×2 at 0.8139 0.6609 0.4687; neighbours 1 P at 1.51 Å, 1 V at 1.89 Å
O ×2 at 0.4500 0.6357 0.0672; neighbours 1 P at 1.56 Å, 1 V at 1.81 Å
O ×2 at 0.0961 0.8466 0.6684; neighbours 1 P at 1.52 Å, 1 Li at 1.91 Å, 1 V at 2.04 Å
O ×2 at 0.7798 0.1367 0.3513; neighbours 1 P at 1.54 Å, 2 Li at 1.95–2.40 Å, 1 V at 2.01 Å
O ×2 at 0.5297 0.9349 0.1017; neighbours 1 P at 1.54 Å, 1 Li at 1.93 Å, 1 V at 1.99 Å
O ×2 at 0.3757 0.1193 0.9370; neighbours 1 P at 1.51 Å, 1 V at 1.91 Å
Volume 436.7 Å³ per formula unit, formation energy -2.613 eV/atom

LiVPO5
Space group P-1 (No. 2), 32 atoms in the conventional cell
Cell: a = 6.760 Å, b = 7.171 Å, c = 7.812 Å, α = 90.02 °, β = 91.65 °, γ = 117.24 °
Li ×2 at 0.7897 0.6971 0.9221; neighbours 5 O at 1.98–2.38 Å
Li ×2 at 0.6926 0.1718 0.5764; neighbours 5 O at 2.02–2.15 Å
V ×2 at 0.7501 0.9657 0.2316; neighbours 6 O at 1.63–2.20 Å
V ×2 at 0.7566 0.4705 0.2653; neighbours 6 O at 1.63–2.21 Å
P ×2 at 0.7690 0.2461 0.9105; neighbours 4 O at 1.53 Å
P ×2 at 0.7341 0.7607 0.5882; neighbours 4 O at 1.51–1.56 Å
O ×2 at 0.4464 0.9195 0.1754; neighbours 1 P at 1.53 Å, 1 V at 1.96 Å, 1 Li at 2.15 Å
O ×2 at 0.8736 0.1431 0.0305; neighbours 1 P at 1.54 Å, 1 V at 1.97 Å, 1 Li at 2.05 Å
O ×2 at 0.0567 0.0821 0.3160; neighbours 1 P at 1.52 Å, 1 V at 1.94 Å, 1 Li at 2.38 Å
O ×2 at 0.6402 0.8799 0.4719; neighbours 1 P at 1.56 Å, 1 V at 2.03 Å, 2 Li at 2.12 Å
O ×2 at 0.7705 0.2615 0.3321; neighbours 2 V at 1.63–2.20 Å, 1 Li at 2.02 Å
O ×2 at 0.7235 0.7417 0.1607; neighbours 2 V at 1.63–2.21 Å, 1 Li at 1.99 Å
O ×2 at 0.9206 0.3453 0.7591; neighbours 1 P at 1.54 Å, 1 V at 1.98 Å, 1 Li at 2.02 Å
O ×2 at 0.7349 0.4126 0.0115; neighbours 1 P at 1.54 Å, 1 V at 2.01 Å, 1 Li at 2.03 Å
O ×2 at 0.5711 0.6463 0.7306; neighbours 1 P at 1.54 Å, 1 V at 1.98 Å, 1 Li at 1.98 Å
O ×2 at 0.7801 0.6082 0.4830; neighbours 1 P at 1.51 Å, 1 V at 1.93 Å
Volume 84.1 Å³ per formula unit, formation energy -2.611 eV/atom

Li4V3P8O29
Space group Cc (No. 9), 176 atoms in the conventional cell
Cell: a = 16.646 Å, b = 9.466 Å, c = 14.386 Å, β = 91.85 °
Li ×4 at 0.6049 0.7343 0.4786; neighbours 3 O at 1.83–1.93 Å
Li ×4 at 0.8428 0.9605 0.9340; neighbours 4 O at 1.83–2.00 Å
Li ×4 at 0.6778 0.4577 0.5551; neighbours 4 O at 1.95–2.16 Å
Li ×4 at 0.5067 0.5554 0.9727; neighbours 4 O at 1.89–2.34 Å
V ×4 at 0.7193 0.3017 0.7490; neighbours 6 O at 1.76–1.93 Å
V ×4 at 0.7823 0.1913 0.2637; neighbours 6 O at 1.77–2.02 Å
V ×4 at 0.5007 0.9646 0.7423; neighbours 6 O at 1.83–1.88 Å
P ×4 at 0.5424 0.7317 0.1549; neighbours 4 O at 1.46–1.59 Å
P ×4 at 0.6105 0.7150 0.6750; neighbours 4 O at 1.49–1.60 Å
P ×4 at 0.6620 0.0250 0.8655; neighbours 4 O at 1.47–1.59 Å
P ×4 at 0.6605 0.4219 0.3493; neighbours 4 O at 1.48–1.60 Å
P ×4 at 0.8378 0.9055 0.1479; neighbours 4 O at 1.46–1.59 Å
P ×4 at 0.8974 0.2120 0.8199; neighbours 4 O at 1.48–1.60 Å
P ×4 at 0.8264 0.5368 0.6426; neighbours 4 O at 1.47–1.58 Å
P ×4 at 0.9644 0.2320 0.3362; neighbours 4 O at 1.48–1.60 Å
O ×4 at 0.5136 0.6758 0.4152; neighbours 1 P at 1.48 Å, 2 Li at 1.83–2.34 Å
O ×4 at 0.5381 0.8180 0.6712; neighbours 1 P at 1.55 Å, 1 V at 1.84 Å
O ×4 at 0.6229 0.6007 0.9400; neighbours 1 P at 1.48 Å, 2 Li at 1.95–2.05 Å
O ×4 at 0.6296 0.6754 0.1620; neighbours 1 P at 1.55 Å, 1 V at 1.93 Å, 1 Li at 2.16 Å
O ×4 at 0.5450 0.8948 0.1738; neighbours 1 P at 1.57 Å, 1 V at 1.83 Å
O ×4 at 0.5925 0.9405 0.8189; neighbours 1 P at 1.54 Å, 1 V at 1.87 Å
O ×4 at 0.6718 0.8484 0.2937; neighbours 1 P at 1.59 Å, 1 V at 1.76 Å
O ×4 at 0.6857 0.8012 0.6889; neighbours 1 P at 1.50 Å, 1 V at 1.91 Å
O ×4 at 0.6458 0.0864 0.9572; neighbours 1 P at 1.47 Å, 1 Li at 1.86 Å
O ×4 at 0.7690 0.7989 0.1508; neighbours 1 P at 1.53 Å, 1 V at 1.91 Å
O ×4 at 0.7389 0.9381 0.8618; neighbours 1 P at 1.53 Å, 1 Li at 2.00 Å, 1 V at 2.02 Å
O ×4 at 0.5990 0.3786 0.2663; neighbours 2 P at 1.60 Å
O ×4 at 0.6097 0.3771 0.0911; neighbours 1 P at 1.49 Å, 2 Li at 1.93–2.01 Å
O ×4 at 0.6726 0.4161 0.8368; neighbours 1 P at 1.56 Å, 1 V at 1.85 Å
O ×4 at 0.8102 0.9588 0.6983; neighbours 1 P at 1.55 Å, 1 V at 1.77 Å
O ×4 at 0.9162 0.8984 0.3898; neighbours 1 P at 1.48 Å, 2 Li at 1.93 Å
O ×4 at 0.7382 0.3416 0.3340; neighbours 1 P at 1.52 Å, 1 V at 1.91 Å
O ×4 at 0.7628 0.4602 0.7045; neighbours 1 P at 1.58 Å, 1 V at 1.79 Å
O ×4 at 0.8094 0.2616 0.8231; neighbours 1 P at 1.54 Å, 1 V at 1.85 Å
O ×4 at 0.8704 0.0689 0.5564; neighbours 1 P at 1.46 Å, 1 Li at 1.83 Å
O ×4 at 0.9067 0.1517 0.7172; neighbours 2 P at 1.59 Å
O ×4 at 0.8770 0.1850 0.3432; neighbours 1 P at 1.53 Å, 1 V at 1.92 Å, 1 Li at 1.99 Å
O ×4 at 0.8356 0.3155 0.1835; neighbours 1 P at 1.52 Å, 1 V at 1.89 Å
O ×4 at 0.7957 0.4782 0.0459; neighbours 1 P at 1.47 Å, 1 Li at 2.06 Å
O ×4 at 0.9081 0.4628 0.6677; neighbours 1 P at 1.56 Å, 1 V at 1.85 Å
O ×4 at 0.9534 0.3383 0.8254; neighbours 1 P at 1.52 Å, 1 V at 1.88 Å
O ×4 at 0.9978 0.1684 0.2420; neighbours 2 P at 1.59 Å
O ×4 at 0.5002 0.6914 0.0686; neighbours 1 P at 1.46 Å, 1 Li at 1.89 Å
O ×4 at 0.9659 0.3931 0.3219; neighbours 1 P at 1.54 Å, 1 V at 1.87 Å
Volume 566.4 Å³ per formula unit, formation energy -2.421 eV/atom